## Crystal structures (calculated, from a machine-learned potential, ±0.05 eV/atom)

YTc2
Space group P6_3/mmc (No. 194), 12 atoms in the conventional cell
Cell: a = 5.352 Å, c = 8.846 Å
Y ×4 at 0.3333 0.6667 0.4375; neighbours 12 Tc at 3.14 Å, 4 Y at 3.28–3.32 Å
Tc ×2 at 0.0000 0.0000 0.5000; neighbours 6 Tc at 2.72 Å, 6 Y at 3.14 Å
Tc ×6 at 0.8291 0.1709 0.2500; neighbours 6 Tc at 2.61–2.74 Å, 6 Y at 3.15 Å
Volume 54.9 Å³ per formula unit, formation energy -0.184 eV/atom
Same arrangement of atoms: TmTc2, MgZn2, ZrRu2, YMn2

---

Y2TcZn
Space group Fm-3m (No. 225), 16 atoms in the conventional cell
Cell: a = 6.955 Å
Y ×8 at 0.7500 0.2500 0.7500; neighbours 4 Zn at 3.01 Å, 4 Tc at 3.01 Å, 6 Y at 3.48 Å
Zn ×4 at 0.0000 0.0000 0.5000; neighbours 8 Y at 3.01 Å
Tc ×4 at 0.5000 0.5000 0.0000; neighbours 8 Y at 3.01 Å
Volume 84.1 Å³ per formula unit, formation energy -0.117 eV/atom
Same arrangement of atoms: Eu2AgHg, MgSm2Al, Yb2AuSb, MgPm2Cd